# Rb2MBiCl6 in Fm-3m (No. 225): M = Cu, Ag and Au (computed, ±0.7 kcal/mol per atom)

| compound | a (Å) | volume per formula unit (Å³) | M–Cl distance (Å) | formation energy from the elements (kcal/mol) |
| --- | --- | --- | --- | --- |
| Rb2CuBiCl6 | 10.327 | 275.3 | 2.48 | -341 |
| Rb2AgBiCl6 | 10.629 | 300.2 | 2.65 | -337 |
| Rb2AuBiCl6 | 10.622 | 299.6 | 2.63 | -299 |

---

# Relaxed crystal structure (±3 kJ/mol per atom)

RbBi3Se5
Space group C2/m (No. 12), 108 atoms in the conventional cell
Cell: a = 36.615 Å, b = 4.133 Å, c = 25.193 Å, β = 120.32 °
Rb ×4 at 0.3263 0.5000 0.3079; neighbours 8 Se at 3.45–3.69 Å
Rb ×4 at 0.5223 0.0000 0.7106; neighbours 8 Se at 3.46–3.97 Å
Rb ×4 at 0.8382 0.5000 0.8471; neighbours 8 Se at 3.39–3.56 Å
Bi ×4 at 0.3440 0.5000 0.1610; neighbours 6 Se at 2.80–3.15 Å
Bi ×4 at 0.6115 0.0000 0.9373; neighbours 6 Se at 2.80–3.07 Å
Bi ×4 at 0.6943 0.0000 0.4921; neighbours 6 Se at 2.87–3.00 Å
Bi ×4 at 0.4576 0.0000 0.8407; neighbours 6 Se at 2.83–3.05 Å
Bi ×4 at 0.7769 0.0000 0.9441; neighbours 6 Se at 2.73–3.18 Å
Bi ×4 at 0.3888 0.5000 0.6762; neighbours 6 Se at 2.69–3.27 Å
Bi ×4 at 0.4115 0.5000 0.5149; neighbours 6 Se at 2.79–3.08 Å
Bi ×2 at 0.5000 0.0000 0.5000; neighbours 6 Se at 2.93 Å
Bi ×4 at 0.2249 0.5000 0.3406; neighbours 6 Se at 2.81–3.11 Å
Bi ×2 at 0.0000 0.0000 0.0000; neighbours 6 Se at 2.90–2.93 Å
Se ×4 at 0.3141 0.5000 0.4355; neighbours 4 Bi at 2.87–3.08 Å, 1 Rb at 3.46 Å
Se ×4 at 0.6016 0.0000 0.4060; neighbours 5 Bi at 2.96–3.07 Å, 1 Rb at 3.97 Å
Se ×4 at 0.6279 0.0000 0.7521; neighbours 2 Bi at 2.80 Å, 3 Rb at 3.45 Å
Se ×4 at 0.4713 0.5000 0.7634; neighbours 3 Bi at 2.69–3.05 Å, 2 Rb at 3.47 Å
Se ×4 at 0.8577 0.0000 0.9651; neighbours 3 Bi at 2.73–2.96 Å, 2 Rb at 3.39 Å
Se ×4 at 0.7873 0.0000 0.5775; neighbours 6 Bi at 2.97–3.27 Å
Se ×4 at 0.5927 0.0000 0.5663; neighbours 3 Bi at 2.86–2.93 Å, 2 Rb at 3.69 Å
Se ×4 at 0.7639 0.0000 0.7252; neighbours 2 Bi at 2.81 Å, 4 Rb at 3.56–3.62 Å
Se ×4 at 0.9230 0.0000 0.8806; neighbours 3 Bi at 2.86–2.90 Å, 2 Rb at 3.46 Å
Se ×4 at 0.5343 0.0000 0.9548; neighbours 4 Bi at 2.83–3.07 Å
Se ×4 at 0.4997 0.5000 0.5828; neighbours 3 Bi at 2.79–2.94 Å, 2 Rb at 3.55 Å
Se ×4 at 0.7472 0.5000 0.8559; neighbours 3 Bi at 2.82–3.15 Å, 2 Rb at 3.45–3.61 Å
Se ×4 at 0.4192 0.5000 0.1568; neighbours 3 Bi at 2.81–2.91 Å, 2 Rb at 3.58 Å
Se ×4 at 0.6915 0.0000 0.9483; neighbours 6 Bi at 2.80–3.18 Å
Se ×4 at 0.3675 0.0000 0.7342; neighbours 4 Bi at 2.86–3.02 Å, 1 Rb at 3.51 Å
Volume 274.2 Å³ per formula unit, formation energy -465 kJ/mol

---

# Crystal structures of Rb3Bi (±0.6 kcal/mol)

A) Fm-3m, 176.3 Å³ per formula unit, energy above the lowest 1.4 kcal/mol; a = 8.901 Å
   Rb (0.750, 0.250, 0.250): 4 Bi at 3.85 Å, 10 Rb at 3.85–4.45 Å
   Rb (0.000, 0.500, 0.000): 8 Rb at 3.85 Å, 6 Bi at 4.45 Å
   Bi (0.000, 0.000, 0.000): 14 Rb at 3.85–4.45 Å

B) P6_3/mmc, 199.5 Å³ per formula unit, energy above the lowest 0.0 kcal/mol; a = 6.379 Å, c = 11.321 Å
   Rb (0.333, 0.667, 0.919): 4 Bi at 3.75–4.15 Å, 10 Rb at 3.82–5.26 Å
   Rb (0.000, 0.000, 0.250): 3 Bi at 3.68 Å, 12 Rb at 4.15–5.26 Å
   Bi (0.667, 0.333, 0.750): 11 Rb at 3.68–4.15 Å